Crystal structures (calculated, ±1.2 kcal/mol per atom)

### NaPb2Mn2V3O12
Space group I4_1/acd (No. 142), 160 atoms in the conventional cell, origin choice 2
Cell: a = 12.853 Å, c = 12.706 Å
Na ×8 at 0.0000 0.2500 0.1250
Mn ×16 at 0.0000 0.0000 0.0000
V ×16 at 0.2500 0.1236 0.0000
V ×8 at 0.0000 0.7500 0.6250
Pb ×16 at 0.6215 0.5000 0.2500
O ×32 at 0.2896 0.9064 0.7996
O ×32 at 0.5948 0.7988 0.7922
O ×32 at 0.2010 0.2061 0.0939
Volume 262.4 Å³ per formula unit, formation energy -1006 kcal/mol

### MgMoW3Te2Se4S2
Space group P1 (No. 1), 13 atoms in the conventional cell
Cell: a = 3.299 Å, b = 3.299 Å, c = 37.972 Å, α = 89.07 °, β = 88.21 °, γ = 60.00 °
Mg ×1 at 0.0130 0.5425 0.5570
Te ×1 at 0.1906 0.5477 0.0506
Te ×1 at 0.1554 0.5469 0.1499
Mo ×1 at 0.5063 0.8806 0.1002
W ×1 at 0.3940 0.8728 0.4455
W ×1 at 0.1107 0.5450 0.2807
W ×1 at 0.6287 0.2099 0.6773
Se ×1 at 0.4285 0.8780 0.3245
Se ×1 at 0.9465 0.5429 0.7211
Se ×1 at 0.4596 0.8788 0.2368
Se ×1 at 0.9777 0.5436 0.6333
S ×1 at 0.0748 0.5398 0.4056
S ×1 at 0.0464 0.5391 0.4854
Volume 357.8 Å³ per formula unit, formation energy -151 kcal/mol

### NaZrSnWO6
Space group F-43m (No. 216), 40 atoms in the conventional cell
Cell: a = 8.016 Å
Na ×4 at 0.5000 0.5000 0.5000
Zr ×4 at 0.7500 0.7500 0.2500
Sn ×4 at 0.0000 0.5000 0.5000
W ×4 at 0.7500 0.7500 0.7500
O ×24 at 0.5085 0.2500 0.2500
Volume 128.8 Å³ per formula unit, formation energy -544 kcal/mol

### Li2VF6
Space group P1 (No. 1), 54 atoms in the conventional cell
Cell: a = 8.364 Å, b = 8.443 Å, c = 9.771 Å, α = 84.79 °, β = 83.36 °, γ = 61.77 °
Li ×1 at 0.3066 0.9775 0.7182
Li ×1 at 0.9524 0.6547 0.4394
Li ×1 at 0.8789 0.4595 0.9747
Li ×1 at 0.2234 0.7855 0.2400
Li ×1 at 0.9886 0.7272 0.7703
Li ×1 at 0.6521 0.3636 0.4985
Li ×1 at 0.6281 0.3498 0.9986
Li ×1 at 0.1231 0.5705 0.0376
Li ×1 at 0.5707 0.0730 0.5408
Li ×1 at 0.0449 0.3417 0.5685
Li ×1 at 0.6978 0.0070 0.2627
Li ×1 at 0.3674 0.0331 0.0622
V ×1 at 0.0008 0.0032 0.4925
V ×1 at 0.6554 0.6576 0.7273
V ×1 at 0.9895 0.0111 0.9935
V ×1 at 0.6712 0.6637 0.2226
V ×1 at 0.3316 0.3345 0.7823
V ×1 at 0.3444 0.3382 0.2862
F ×1 at 0.9082 0.9158 0.6393
F ×1 at 0.9246 0.9306 0.1575
F ×1 at 0.5627 0.8844 0.6364
F ×1 at 0.5968 0.8829 0.1289
F ×1 at 0.7655 0.7267 0.8405
F ×1 at 0.7466 0.7727 0.3478
F ×1 at 0.2077 0.9294 0.5759
F ×1 at 0.8876 0.5776 0.6152
F ×1 at 0.4394 0.7514 0.8265
F ×1 at 0.2182 0.9259 0.0728
F ×1 at 0.9005 0.5838 0.1222
F ×1 at 0.4393 0.7520 0.3022
F ×1 at 0.5894 0.5677 0.6025
F ×1 at 0.0610 0.7800 0.9267
F ×1 at 0.7457 0.4430 0.8325
F ×1 at 0.6161 0.5658 0.0872
F ×1 at 0.0835 0.7798 0.4121
F ×1 at 0.7479 0.4709 0.3333
F ×1 at 0.2279 0.5408 0.6865
F ×1 at 0.9026 0.2323 0.5616
F ×1 at 0.4132 0.4165 0.9102
F ×1 at 0.2484 0.5611 0.1863
F ×1 at 0.9117 0.2370 0.0562
F ×1 at 0.4323 0.4213 0.4016
F ×1 at 0.5395 0.2546 0.6629
F ×1 at 0.1059 0.4331 0.8939
F ×1 at 0.7659 0.0957 0.9365
F ×1 at 0.5639 0.2518 0.1771
F ×1 at 0.1241 0.4172 0.3978
F ×1 at 0.7625 0.0900 0.4266
F ×1 at 0.2490 0.2276 0.6616
F ×1 at 0.2627 0.2540 0.1639
F ×1 at 0.3960 0.1259 0.8810
F ×1 at 0.4443 0.1176 0.3807
F ×1 at 0.0915 0.0617 0.8397
F ×1 at 0.0750 0.0730 0.3373
Volume 100.6 Å³ per formula unit, formation energy -635 kcal/mol

### Mg4Si3
Space group Cm (No. 8), 28 atoms in the conventional cell
Cell: a = 8.330 Å, b = 13.747 Å, c = 5.061 Å, β = 111.67 °
Mg ×2 at 0.4593 0.0000 0.5739
Mg ×4 at 0.3512 0.6252 0.5920
Mg ×4 at 0.1345 0.8158 0.3350
Mg ×4 at 0.3623 0.8611 0.9900
Mg ×2 at 0.9528 0.0000 0.1004
Si ×2 at 0.6291 0.5000 0.6746
Si ×2 at 0.6299 0.0000 0.1937
Si ×4 at 0.2120 0.6491 0.9989
Si ×4 at 0.9793 0.6972 0.5631
Volume 134.7 Å³ per formula unit, formation energy 4 kcal/mol

### LuAgSi
Space group P-62m (No. 189), 9 atoms in the conventional cell
Cell: a = 6.887 Å, c = 4.093 Å
Lu ×3 at 0.4182 0.4182 0.5000
Si ×2 at 0.6667 0.3333 0.0000
Si ×1 at 0.0000 0.0000 0.5000
Ag ×3 at 0.7493 0.7493 0.0000
Volume 56.0 Å³ per formula unit, formation energy -41 kcal/mol